Crystal structures (computed, ±0.05 eV per atom)

BaLu2Te4
Space group Pnma (No. 62), 28 atoms in the conventional cell
Cell: a = 13.487 Å, b = 4.367 Å, c = 15.895 Å
Ba ×4 at 0.7383 0.7500 0.8296
Lu ×4 at 0.5814 0.7500 0.0961
Lu ×4 at 0.0581 0.7500 0.8903
Te ×4 at 0.5909 0.7500 0.4246
Te ×4 at 0.7958 0.7500 0.1575
Te ×4 at 0.8737 0.7500 0.4715
Te ×4 at 0.9722 0.7500 0.7157
Volume 234.0 Å³ per formula unit, formation energy -12.42 eV per formula unit

BaMg
Space group Pmma (No. 51), 4 atoms in the conventional cell
Cell: a = 6.123 Å, b = 4.331 Å, c = 6.122 Å
Ba ×2 at 0.7500 0.5000 0.7490
Mg ×2 at 0.2500 0.0000 0.7516
Volume 81.2 Å³ per formula unit, formation energy -0.16 eV per formula unit

BaMg6Mn
Space group Pm (No. 6), 16 atoms in the conventional cell
Cell: a = 5.679 Å, b = 4.987 Å, c = 15.228 Å, β = 92.42 °
Ba ×1 at 0.3217 0.0000 0.2599
Ba ×1 at 0.3220 0.0000 0.7604
Mg ×1 at 0.6217 0.5000 0.9791
Mg ×1 at 0.1461 0.5000 0.0958
Mg ×1 at 0.8192 0.5000 0.7506
Mg ×1 at 0.8407 0.0000 0.8984
Mg ×1 at 0.3131 0.0000 0.0004
Mg ×1 at 0.8128 0.0000 0.6048
Mg ×1 at 0.6255 0.5000 0.4798
Mg ×1 at 0.1515 0.5000 0.5963
Mg ×1 at 0.8201 0.5000 0.2518
Mg ×1 at 0.8423 0.0000 0.3983
Mg ×1 at 0.3160 0.0000 0.5002
Mg ×1 at 0.8103 0.0000 0.1048
Mn ×1 at 0.1202 0.5000 0.4099
Mn ×1 at 0.1167 0.5000 0.9095
Volume 215.4 Å³ per formula unit, formation energy 0.65 eV per formula unit

BaMg14Mn
Space group P-6m2 (No. 187), 16 atoms in the conventional cell
Cell: a = 6.575 Å, c = 10.478 Å
Ba ×1 at 0.0000 0.0000 0.5000
Mg ×3 at 0.9918 0.4959 0.0000
Mg ×3 at 0.0165 0.5082 0.5000
Mg ×6 at 0.1680 0.8320 0.2309
Mg ×2 at 0.6667 0.3333 0.2613
Mn ×1 at 0.0000 0.0000 0.0000
Volume 392.3 Å³ per formula unit, formation energy 1.68 eV per formula unit
Same arrangement of atoms: Mg14VW, Mg14AlBi, Mg14CeGa, SrMg14Nb

Ba2MgMnMoO6
Space group P-1 (No. 2), 11 atoms in the conventional cell
Cell: a = 5.364 Å, b = 5.672 Å, c = 6.218 Å, α = 115.98 °, β = 106.09 °, γ = 91.12 °
Ba ×2 at 0.3158 0.7931 0.5869
Mg ×1 at 0.0000 0.5000 0.0000
Mn ×1 at 0.0000 0.0000 0.0000
Mo ×1 at 0.5000 0.5000 0.0000
O ×2 at 0.7119 0.6635 0.8547
O ×2 at 0.8071 0.6559 0.3116
O ×2 at 0.7196 0.1876 0.8691
Volume 161.2 Å³ per formula unit, formation energy -26.76 eV per formula unit

Ba2MgMnMoO6
Space group P1 (No. 1), 11 atoms in the conventional cell
Cell: a = 5.654 Å, b = 5.815 Å, c = 5.832 Å, α = 68.36 °, β = 61.25 °, γ = 89.97 °
Ba ×1 at 0.5969 0.3239 0.2515
Ba ×1 at 0.3594 0.6569 0.7258
Mg ×1 at 0.7675 0.9333 0.9049
Mn ×1 at 0.1827 0.0389 0.0836
Mo ×1 at 0.9771 0.4892 0.4903
O ×1 at 0.0729 0.2343 0.7646
O ×1 at 0.8557 0.6912 0.7242
O ×1 at 0.1040 0.3011 0.2443
O ×1 at 0.6013 0.2295 0.7546
O ×1 at 0.8727 0.7365 0.2102
O ×1 at 0.3658 0.7401 0.2211
Volume 152.5 Å³ per formula unit, formation energy -27.80 eV per formula unit

BaMgNdMn2O5
Space group Cm (No. 8), 20 atoms in the conventional cell
Cell: a = 11.869 Å, b = 3.298 Å, c = 7.935 Å, β = 109.16 °
Ba ×2 at 0.6460 0.5000 0.5844
Nd ×2 at 0.1851 0.0000 0.0704
Mg ×2 at 0.3501 0.5000 0.4196
Mn ×2 at 0.4676 0.0000 0.1935
Mn ×2 at 0.4410 0.0000 0.7668
O ×2 at 0.3362 0.5000 0.6651
O ×2 at 0.1559 0.5000 0.2840
O ×2 at 0.6199 0.0000 0.8500
O ×2 at 0.3464 0.5000 0.1560
O ×2 at 0.4505 0.0000 0.4600
Volume 146.7 Å³ per formula unit, formation energy -25.46 eV per formula unit

Ba3MgMn3O9
Space group Cm (No. 8), 32 atoms in the conventional cell
Cell: a = 10.175 Å, b = 5.641 Å, c = 8.814 Å, β = 122.77 °
Ba ×2 at 0.2957 0.5000 0.3527
Ba ×2 at 0.7373 0.5000 0.5658
Ba ×2 at 0.4517 0.5000 0.0311
Mg ×2 at 0.6483 0.5000 0.8308
Mn ×2 at 0.5691 0.0000 0.8812
Mn ×2 at 0.3629 0.0000 0.1704
Mn ×2 at 0.5499 0.0000 0.5199
O ×4 at 0.2066 0.2323 0.0356
O ×2 at 0.8926 0.5000 0.9474
O ×4 at 0.5206 0.2223 0.3230
O ×2 at 0.3152 0.0000 0.3436
O ×4 at 0.5322 0.2351 0.6579
O ×2 at 0.7585 0.0000 0.6407
Volume 212.7 Å³ per formula unit, formation energy -40.37 eV per formula unit